Crystal structure (calculated, from a machine-learned potential, ±3 kJ/mol per atom)

Na5Ti2Si3Ge2P3O24
Space group P1 (No. 1), 117 atoms in the conventional cell
Cell: a = 8.573 Å, b = 8.575 Å, c = 21.424 Å, α = 90.00 °, β = 90.17 °, γ = 119.99 °
Na: neighbours 6 to 8 O at 2.25–3.01 Å
Ti: neighbours 6 O at 1.81–2.10 Å
Si: neighbours 4 O at 1.59–1.65 Å
Ge: neighbours 6 O at 1.77–2.05 Å
P: neighbours 4 O at 1.51–1.55 Å
O: neighbours 0 to 1 P at 1.51–1.55 Å, 0 to 1 Ti at 1.81–2.10 Å, 0 to 3 Na at 2.25–3.01 Å, 0 to 1 Si at 1.59–1.65 Å, 0 to 1 Ge at 1.77–2.05 Å
Volume 454.7 Å³ per formula unit, formation energy -10032 kJ/mol